# Relaxed crystal structures (computed, machine-learned potential, ±1.2 kcal/mol per atom)

### RbBe2BO3F2
Space group R32 (No. 155), 27 atoms in the conventional cell
Cell: a = 4.429 Å, c = 19.519 Å
Rb ×3 at 0.3333 0.6667 0.6667
Be ×6 at 0.3333 0.6667 0.8623
B ×3 at 0.6667 0.3333 0.8333
O ×9 at 0.9756 0.6423 0.8333
F ×6 at 0.3333 0.6667 0.9402
Volume 110.5 Å³ per formula unit, formation energy -655 kcal/mol

### CIF3
Space group Cmce (No. 64), 40 atoms in the conventional cell
Cell: a = 7.070 Å, b = 5.797 Å, c = 19.680 Å
C ×8 at 0.0000 0.8585 0.9043
I ×8 at 0.0000 0.1418 0.6842
F ×16 at 0.8480 0.1817 0.0582
F ×8 at 0.0000 0.4211 0.3864
Volume 100.8 Å³ per formula unit, formation energy -149 kcal/mol

### GdMnSi
Space group P4/nmm (No. 129), 6 atoms in the conventional cell, origin choice 2
Cell: a = 3.961 Å, c = 7.190 Å
Gd ×2 at 0.7500 0.7500 0.3390
Mn ×2 at 0.7500 0.2500 0.0000
Si ×2 at 0.7500 0.7500 0.7899
Volume 56.4 Å³ per formula unit, formation energy -42 kcal/mol
Same arrangement of atoms: KCdSb, LaTiGe, PrMnGe, KMnAs